Relaxed crystal structures (computed, from a machine-learned potential, ±0.05 eV per atom)

MgCoGe
Space group P4/nmm (No. 129), 6 atoms in the conventional cell
Cell: a = 3.878 Å, c = 6.162 Å
Mg ×2; neighbours 5 Ge at 2.78–2.81 Å, 4 Co at 2.78 Å, 4 Mg at 3.51 Å
Co ×2; neighbours 4 Ge at 2.39 Å, 4 Co at 2.74 Å, 4 Mg at 2.78 Å
Ge ×2; neighbours 4 Co at 2.39 Å, 5 Mg at 2.78–2.81 Å
Volume 46.3 Å³ per formula unit, formation energy -0.91 eV per formula unit

---

Ho4NiCd
Space group F-43m (No. 216), 96 atoms in the conventional cell
Cell: a = 13.318 Å
Ho ×16; neighbours 3 Ni at 2.76 Å, 3 Cd at 3.35 Å, 9 Ho at 3.42–3.73 Å
Ho ×24; neighbours 2 Ni at 2.75 Å, 2 Cd at 3.43 Å, 10 Ho at 3.53–3.56 Å
Ho ×24; neighbours 2 Cd at 3.20 Å, 2 Ni at 3.42 Å, 10 Ho at 3.42–3.53 Å
Cd ×16; neighbours 3 Cd at 3.03 Å, 9 Ho at 3.20–3.43 Å
Ni ×16; neighbours 9 Ho at 2.75–3.42 Å
Volume 147.6 Å³ per formula unit, formation energy -1.87 eV per formula unit

---

CeSiGe
Space group Imma (No. 74), 12 atoms in the conventional cell
Cell: a = 4.148 Å, b = 4.150 Å, c = 14.905 Å
Ce ×4; neighbours 6 Si at 3.15–3.19 Å, 6 Ge at 3.17–3.34 Å, 8 Ce at 4.15–4.34 Å
Si ×4; neighbours 2 Si at 2.35 Å, 1 Ge at 2.46 Å, 6 Ce at 3.15–3.19 Å
Ge ×4; neighbours 1 Si at 2.46 Å, 2 Ge at 2.52 Å, 6 Ce at 3.17–3.34 Å
Volume 64.1 Å³ per formula unit, formation energy -2.08 eV per formula unit

---

Relaxed crystal structures (±0.05 eV/atom)

### MgFe6O10F2
Space group Pm (No. 6), 19 atoms in the conventional cell
Cell: a = 7.249 Å, b = 2.887 Å, c = 10.283 Å, β = 109.12 °
Mg ×1 at 0.4970 0.0000 0.4999; neighbours 1 F at 1.92 Å, 5 O at 1.94–2.09 Å
Fe ×1 at 0.0534 0.0000 0.9841; neighbours 3 O at 1.87 Å, 2 F at 2.03 Å
Fe ×1 at 0.4955 0.5000 0.0051; neighbours 6 O at 1.83–1.94 Å
Fe ×1 at 0.2977 0.0000 0.6865; neighbours 5 O at 1.87–2.06 Å
Fe ×1 at 0.1439 0.5000 0.3361; neighbours 5 O at 1.89–2.17 Å, 1 F at 2.12 Å
Fe ×1 at 0.8746 0.5000 0.6654; neighbours 4 O at 1.87–2.08 Å, 2 F at 2.08 Å
Fe ×1 at 0.7055 0.0000 0.3198; neighbours 5 O at 1.86–2.12 Å
O ×1 at 0.6452 0.0000 0.9939; neighbours 2 Fe at 1.83 Å
O ×1 at 0.3237 0.0000 0.0172; neighbours 3 Fe at 1.88–1.94 Å
O ×1 at 0.3783 0.5000 0.8121; neighbours 3 Fe at 1.89 Å
O ×1 at 0.3245 0.5000 0.5509; neighbours 3 Fe at 2.06–2.17 Å, 2 Mg at 2.09 Å
O ×1 at 0.9663 0.5000 0.8638; neighbours 3 Fe at 1.87–1.93 Å
O ×1 at 0.0261 0.0000 0.6434; neighbours 3 Fe at 1.87 Å
O ×1 at 0.9714 0.0000 0.3458; neighbours 3 Fe at 1.86–1.93 Å
O ×1 at 0.6826 0.5000 0.4643; neighbours 3 Fe at 2.08–2.12 Å, 2 Mg at 2.09 Å
O ×1 at 0.6087 0.5000 0.1978; neighbours 3 Fe at 1.88 Å
O ×1 at 0.3022 0.0000 0.3174; neighbours 2 Fe at 1.89 Å, 1 Mg at 1.94 Å
F ×1 at 0.6777 0.0000 0.6848; neighbours 1 Mg at 1.92 Å, 2 Fe at 2.08 Å
F ×1 at 0.0320 0.5000 0.1179; neighbours 3 Fe at 2.03–2.12 Å
Volume 203.3 Å³ per formula unit, formation energy −1.749 eV/atom

### Li2CoOF3
Space group C2/m (No. 12), 28 atoms in the conventional cell
Cell: a = 10.064 Å, b = 5.723 Å, c = 5.723 Å, β = 123.69 °
Li ×2 at 0.5000 0.5000 0.0000; neighbours 6 F at 1.97–2.03 Å
Li ×2 at 0.5000 0.5000 0.5000; neighbours 4 F at 1.98 Å, 2 O at 2.10 Å
Li ×4 at 0.3824 0.0000 0.1123; neighbours 3 F at 1.87–1.89 Å, 1 O at 1.99 Å
Co ×4 at 0.7500 0.7500 0.5000; neighbours 2 O at 1.82 Å, 4 F at 1.98–2.06 Å
O ×4 at 0.2509 0.5000 0.3049; neighbours 2 Co at 1.82 Å, 2 Li at 1.99–2.10 Å
F ×4 at 0.2573 0.5000 0.7651; neighbours 2 Li at 1.89–2.03 Å, 2 Co at 2.06 Å
F ×8 at 0.4858 0.7370 0.7372; neighbours 3 Li at 1.87–1.98 Å, 1 Co at 1.98 Å
Volume 68.6 Å³ per formula unit, formation energy −2.437 eV/atom

### Na2H11PO8
Space group Pmn2_1 (No. 31), 44 atoms in the conventional cell
Cell: a = 7.100 Å, b = 6.391 Å, c = 9.097 Å
Na ×2 at 0.5000 0.0057 0.1518; neighbours 5 O at 2.28–2.43 Å
Na ×2 at 0.5000 0.9638 0.7278; neighbours 6 O at 2.39–2.44 Å
P ×2 at 0.5000 0.3532 0.5000; neighbours 1 H at 1.40 Å, 3 O at 1.52 Å
H ×2 at 0.5000 0.3987 0.6509; neighbours 1 P at 1.40 Å
H ×4 at 0.7080 0.7149 0.3552; neighbours 1 O at 0.97 Å
H ×4 at 0.6669 0.9458 0.3943; neighbours 1 O at 0.98 Å
H ×4 at 0.8897 0.3143 0.4576; neighbours 1 O at 0.98 Å
H ×4 at 0.7152 0.3454 0.2536; neighbours 1 O at 0.98 Å
H ×4 at 0.7518 0.3651 0.0860; neighbours 1 O at 0.97 Å
O ×2 at 0.5000 0.1167 0.4866; neighbours 1 P at 1.52 Å, 1 Na at 2.40 Å
O ×4 at 0.6783 0.4550 0.4379; neighbours 1 P at 1.53 Å
O ×4 at 0.7291 0.8575 0.3213; neighbours 2 H at 0.97 Å, 2 Na at 2.39–2.43 Å
O ×2 at 0.0000 0.2228 0.4592; neighbours 2 H at 0.98 Å, 2 Na at 2.28–2.42 Å
O ×4 at 0.7363 0.2635 0.1647; neighbours 2 H at 0.97 Å, 2 Na at 2.35–2.44 Å
Volume 206.4 Å³ per formula unit, formation energy −1.437 eV/atom

### Rb2CuH12Se2O14
Space group P2_1/c (No. 14), 62 atoms in the conventional cell
Cell: a = 6.292 Å, b = 12.408 Å, c = 9.352 Å, β = 104.51 °
Rb ×4 at 0.6576 0.3453 0.8782; neighbours 9 O at 2.93–3.74 Å
Cu ×2 at 0.0000 0.0000 0.0000; neighbours 6 O at 1.95–2.31 Å
H ×4 at 0.6815 0.8653 0.9662; neighbours 1 O at 0.98 Å
H ×4 at 0.6717 0.9450 0.0949; neighbours 1 O at 0.98 Å
H ×4 at 0.0863 0.8760 0.2294; neighbours 1 O at 0.98 Å
H ×4 at 0.3091 0.9118 0.1933; neighbours 1 O at 0.98 Å
H ×4 at 0.0006 0.8119 0.8341; neighbours 1 O at 0.98 Å
H ×4 at 0.9257 0.9021 0.7171; neighbours 1 O at 0.98 Å
Se ×4 at 0.2755 0.3631 0.1071; neighbours 4 O at 1.63 Å
O ×4 at 0.7153 0.9395 0.0013; neighbours 2 H at 0.98 Å, 1 Cu at 1.95 Å
O ×4 at 0.1568 0.8898 0.1489; neighbours 2 H at 0.98 Å, 1 Cu at 2.02 Å, 1 Rb at 3.18 Å
O ×4 at 0.0304 0.8862 0.8111; neighbours 2 H at 0.98 Å, 1 Cu at 2.31 Å, 1 Rb at 3.00 Å
O ×4 at 0.2442 0.4337 0.9561; neighbours 1 Se at 1.63 Å, 3 Rb at 3.07–3.74 Å
O ×4 at 0.4236 0.2557 0.0988; neighbours 1 Se at 1.64 Å, 2 Rb at 2.94–3.03 Å
O ×4 at 0.4092 0.4374 0.2462; neighbours 1 Se at 1.64 Å, 1 Rb at 2.93 Å
O ×4 at 0.0368 0.3272 0.1331; neighbours 1 Se at 1.64 Å, 1 Rb at 2.93 Å
Volume 353.4 Å³ per formula unit, formation energy −1.203 eV/atom

### Na6Ti4Sn4Si7S5O48
Space group P1 (No. 1), 222 atoms in the conventional cell
Cell: a = 8.615 Å, b = 14.935 Å, c = 22.250 Å, α = 90.03 °, β = 90.15 °, γ = 90.11 °
Na: neighbours 4 to 8 O at 2.26–3.05 Å
Ti: neighbours 6 O at 1.76–2.28 Å
Si: neighbours 4 O at 1.59–1.67 Å
Sn: neighbours 6 O at 1.90–2.33 Å
S: neighbours 4 O at 1.43–1.51 Å
O: neighbours 0 to 1 Si at 1.59–1.67 Å, 0 to 1 Ti at 1.76–2.28 Å, 0 to 2 Na at 2.26–3.05 Å, 0 to 1 Sn at 1.90–2.33 Å, 0 to 1 S at 1.43–1.51 Å
Volume 954.3 Å³ per formula unit, formation energy −2.409 eV/atom

### RbSn3As3
Space group Pnma (No. 62), 28 atoms in the conventional cell
Cell: a = 10.314 Å, b = 4.082 Å, c = 19.487 Å
Rb ×4 at 0.7117 0.2500 0.5404; neighbours 6 As at 3.45–3.72 Å, 4 Sn at 3.78–4.26 Å, 4 Rb at 4.08–5.07 Å
Sn ×4 at 0.8200 0.2500 0.8490; neighbours 4 As at 2.59–2.64 Å, 2 Rb at 4.26 Å
Sn ×4 at 0.8982 0.2500 0.2418; neighbours 3 As at 2.66–2.68 Å, 1 Sn at 2.92 Å
Sn ×4 at 0.0230 0.2500 0.3764; neighbours 2 As at 2.72 Å, 1 Sn at 2.92 Å, 2 Rb at 3.78 Å
As ×4 at 0.5257 0.2500 0.3770; neighbours 3 Sn at 2.64–2.66 Å, 3 Rb at 3.57–3.72 Å
As ×4 at 0.6199 0.2500 0.9290; neighbours 3 Sn at 2.59–2.72 Å, 2 Rb at 3.45 Å
As ×4 at 0.7641 0.2500 0.7185; neighbours 3 Sn at 2.61–2.68 Å, 1 Rb at 3.51 Å
Volume 205.1 Å³ per formula unit, formation energy −0.305 eV/atom